Crystal structures (calculated, ±0.05 eV/atom)

HAs2PO6
Space group P2_1/c (No. 14), 40 atoms in the conventional cell
Cell: a = 4.889 Å, b = 9.761 Å, c = 12.470 Å, β = 112.50 °
As ×4 at 0.0991 0.5617 0.3721; neighbours 3 O at 1.78–1.89 Å
As ×4 at 0.2289 0.5656 0.1436; neighbours 3 O at 1.75–1.84 Å
P ×4 at 0.7235 0.7602 0.1408; neighbours 4 O at 1.49–1.56 Å
H ×4 at 0.8534 0.4017 0.2321; neighbours 1 O at 0.98 Å
O ×4 at 0.7902 0.4849 0.2607; neighbours 1 H at 0.98 Å, 1 As at 1.78 Å
O ×4 at 0.3218 0.5996 0.2912; neighbours 2 As at 1.75–1.78 Å
O ×4 at 0.3952 0.7167 0.1082; neighbours 1 P at 1.56 Å, 1 As at 1.82 Å
O ×4 at 0.7056 0.8936 0.0714; neighbours 1 P at 1.55 Å, 1 As at 1.89 Å
O ×4 at 0.1352 0.1494 0.4127; neighbours 1 P at 1.56 Å, 1 As at 1.84 Å
O ×4 at 0.8850 0.7792 0.2683; neighbours 1 P at 1.49 Å
Volume 137.5 Å³ per formula unit, formation energy -1.663 eV/atom

ZnPbHAsO5
Space group P2_12_12_1 (No. 19), 36 atoms in the conventional cell
Cell: a = 6.061 Å, b = 7.603 Å, c = 9.291 Å
Zn ×4 at 0.7366 0.7311 0.5091; neighbours 5 O at 1.95–2.18 Å
As ×4 at 0.4882 0.8807 0.8106; neighbours 4 O at 1.68–1.70 Å
H ×4 at 0.0159 0.4992 0.5149; neighbours 1 O at 0.98 Å
Pb ×4 at 0.5332 0.8691 0.1715; neighbours 8 O at 2.44–2.75 Å
O ×4 at 0.9928 0.9423 0.4219; neighbours 1 As at 1.70 Å, 1 Zn at 2.08 Å, 1 Pb at 2.73 Å
O ×4 at 0.9434 0.7952 0.0840; neighbours 1 As at 1.68 Å, 2 Pb at 2.68–2.74 Å
O ×4 at 0.2288 0.6381 0.2823; neighbours 1 As at 1.70 Å, 1 Zn at 2.18 Å, 2 Pb at 2.54–2.75 Å
O ×4 at 0.2368 0.1080 0.2018; neighbours 1 As at 1.70 Å, 1 Zn at 2.18 Å, 2 Pb at 2.57–2.70 Å
O ×4 at 0.0074 0.6106 0.5669; neighbours 1 H at 0.98 Å, 2 Zn at 1.95 Å, 1 Pb at 2.44 Å
Volume 107.0 Å³ per formula unit, formation energy -1.526 eV/atom